## Crystal structures (calculated, ±0.05 eV/atom)

CaW2O4
Space group Cc (No. 9), 28 atoms in the conventional cell
Cell: a = 9.534 Å, b = 7.030 Å, c = 6.650 Å, β = 134.15 °
Ca ×4 at 0.1445 0.1124 0.5222; neighbours 8 O at 2.21–3.02 Å
W ×4 at 0.3462 0.2898 0.2228; neighbours 6 O at 2.09–2.19 Å, 2 W at 2.56–2.64 Å
W ×4 at 0.1495 0.4952 0.2705; neighbours 6 O at 2.09–2.18 Å, 2 W at 2.56–2.64 Å
O ×4 at 0.4472 0.9963 0.3213; neighbours 3 W at 2.15–2.18 Å, 2 Ca at 2.21–3.02 Å
O ×4 at 0.6129 0.2960 0.6717; neighbours 3 W at 2.09–2.19 Å, 2 Ca at 2.23–2.54 Å
O ×4 at 0.6123 0.2891 0.3056; neighbours 3 W at 2.09–2.19 Å, 2 Ca at 2.22–2.59 Å
O ×4 at 0.8124 0.9131 0.6859; neighbours 3 W at 2.09 Å, 2 Ca at 2.28–2.41 Å
Volume 80.0 Å³ per formula unit, formation energy -2.072 eV/atom

Ar
Space group Fm-3m (No. 225), 4 atoms in the conventional cell
Cell: a = 5.284 Å
Ar ×4 at 0.0000 0.0000 0.0000
Volume 36.9 Å³ per formula unit, formation energy 0.000 eV/atom
Same arrangement of atoms: Ge, He, Kr, Si

NiH24B20C8N2
Space group P2_1 (No. 4), 110 atoms in the conventional cell
Cell: a = 6.803 Å, b = 11.309 Å, c = 13.551 Å, β = 94.73 °
Ni ×2 at 0.4576 0.5064 0.2492; neighbours 1 H at 1.70 Å, 8 B at 2.01–2.49 Å
B ×2 at 0.5464 0.2344 0.3630; neighbours 1 H at 1.18 Å, 5 B at 1.74–1.79 Å
B ×2 at 0.4754 0.7723 0.1356; neighbours 1 H at 1.19 Å, 5 B at 1.75–1.77 Å
B ×2 at 0.2859 0.2615 0.3490; neighbours 1 H at 1.19 Å, 5 B at 1.71–1.80 Å
B ×2 at 0.7233 0.7288 0.1542; neighbours 1 H at 1.19 Å, 5 B at 1.75–1.79 Å
B ×2 at 0.3969 0.1593 0.2701; neighbours 1 H at 1.18 Å, 5 B at 1.74–1.78 Å
B ×2 at 0.6275 0.8347 0.2339; neighbours 1 H at 1.19 Å, 5 B at 1.74–1.78 Å
B ×2 at 0.6339 0.2122 0.2458; neighbours 1 H at 1.18 Å, 5 B at 1.73–1.78 Å
B ×2 at 0.3753 0.8031 0.2497; neighbours 1 H at 1.18 Å, 5 B at 1.71–1.80 Å
B ×2 at 0.4570 0.3786 0.3683; neighbours 1 H at 1.19 Å, 4 B at 1.73–1.79 Å, 1 Ni at 2.17 Å
B ×2 at 0.5388 0.6207 0.1334; neighbours 1 H at 1.19 Å, 4 B at 1.76–1.78 Å, 1 Ni at 2.14 Å
B ×2 at 0.6600 0.3529 0.3022; neighbours 1 H at 1.19 Å, 4 B at 1.73–1.82 Å, 1 Ni at 2.29 Å
B ×2 at 0.3281 0.6658 0.1900; neighbours 1 H at 1.19 Å, 4 B at 1.76–1.84 Å, 1 Ni at 2.13 Å
B ×2 at 0.2557 0.3830 0.2741; neighbours 2 H at 1.26–1.32 Å, 3 B at 1.71–1.79 Å, 1 Ni at 2.01 Å
B ×2 at 0.7498 0.5936 0.2173; neighbours 2 H at 1.18–1.31 Å, 3 B at 1.75–1.81 Å, 1 Ni at 2.29 Å
B ×2 at 0.2018 0.2454 0.2205; neighbours 2 H at 1.18–1.32 Å, 4 B at 1.74–1.94 Å
B ×2 at 0.7953 0.7301 0.2843; neighbours 2 H at 1.18–1.32 Å, 4 B at 1.74–1.94 Å
B ×2 at 0.4351 0.2152 0.1515; neighbours 2 H at 1.18–1.31 Å, 4 B at 1.77–1.94 Å
B ×2 at 0.5651 0.7810 0.3484; neighbours 2 H at 1.18–1.31 Å, 4 B at 1.75–1.94 Å
B ×2 at 0.6077 0.3344 0.1690; neighbours 2 H at 1.18–1.32 Å, 3 B at 1.73–1.82 Å, 1 Ni at 2.49 Å
B ×2 at 0.3661 0.6828 0.3253; neighbours 2 H at 1.18–1.33 Å, 3 B at 1.71–1.84 Å, 1 Ni at 2.35 Å
H ×2 at 0.6206 0.1865 0.4344; neighbours 1 B at 1.18 Å
H ×2 at 0.4149 0.8255 0.0639; neighbours 1 B at 1.19 Å
H ×2 at 0.1781 0.2389 0.4108; neighbours 1 B at 1.19 Å
H ×2 at 0.8387 0.7515 0.0958; neighbours 1 B at 1.19 Å
H ×2 at 0.3620 0.0568 0.2693; neighbours 1 B at 1.18 Å
H ×2 at 0.6873 0.9332 0.2393; neighbours 1 B at 1.19 Å
H ×2 at 0.7735 0.1512 0.2395; neighbours 1 B at 1.18 Å
H ×2 at 0.2452 0.8725 0.2514; neighbours 1 B at 1.18 Å
H ×2 at 0.4499 0.4472 0.4344; neighbours 1 B at 1.19 Å
H ×2 at 0.5294 0.5586 0.0622; neighbours 1 B at 1.19 Å
H ×2 at 0.2143 0.4911 0.2677; neighbours 1 B at 1.26 Å, 1 Ni at 1.70 Å
H ×2 at 0.8740 0.5240 0.2034; neighbours 1 B at 1.18 Å
H ×2 at 0.0468 0.2088 0.1891; neighbours 1 B at 1.18 Å
H ×2 at 0.9517 0.7557 0.3231; neighbours 1 B at 1.18 Å
H ×2 at 0.4158 0.1563 0.0793; neighbours 1 B at 1.18 Å
H ×2 at 0.5914 0.8348 0.4233; neighbours 1 B at 1.18 Å
H ×2 at 0.7120 0.3771 0.1135; neighbours 1 B at 1.18 Å
H ×2 at 0.2505 0.6459 0.3782; neighbours 1 B at 1.18 Å
H ×2 at 0.8186 0.3918 0.3267; neighbours 1 B at 1.19 Å
H ×2 at 0.1644 0.6409 0.1596; neighbours 1 B at 1.19 Å
H ×2 at 0.1989 0.3527 0.1823; neighbours 2 B at 1.32 Å
H ×2 at 0.7698 0.6194 0.3121; neighbours 2 B at 1.31 Å
H ×2 at 0.4368 0.3231 0.1156; neighbours 2 B at 1.31 Å
H ×2 at 0.5393 0.6722 0.3773; neighbours 2 B at 1.31–1.33 Å
C ×2 at 0.0063 0.5103 0.5996; neighbours 1 N at 1.47 Å, 1 C at 1.49 Å
C ×2 at 0.0053 0.4844 0.8991; neighbours 1 N at 1.47 Å, 1 C at 1.49 Å
C ×2 at 0.8016 0.4656 0.5763; neighbours 3 C at 1.48 Å
C ×2 at 0.2101 0.5183 0.9354; neighbours 3 C at 1.48 Å
C ×2 at 0.9223 0.3845 0.5201; neighbours 1 N at 1.48 Å, 1 C at 1.48 Å
C ×2 at 0.0898 0.6140 0.9751; neighbours 1 N at 1.47 Å, 1 C at 1.48 Å
C ×2 at 0.8431 0.5347 0.4871; neighbours 1 N at 1.49 Å, 1 C at 1.49 Å
C ×2 at 0.1277 0.4648 0.0235; neighbours 1 C at 1.49 Å, 1 N at 1.49 Å
N ×2 at 0.0465 0.4860 0.4964; neighbours 3 C at 1.47 Å
N ×2 at 0.9377 0.5258 0.9933; neighbours 3 C at 1.47–1.49 Å
Volume 519.5 Å³ per formula unit, formation energy 0.491 eV/atom

NaTbSe2
Space group R-3m (No. 166), 12 atoms in the conventional cell
Cell: a = 4.121 Å, c = 20.619 Å
Na ×3 at 0.0000 0.0000 0.0000; neighbours 6 Se at 3.01 Å
Tb ×3 at 0.6667 0.3333 0.8333; neighbours 6 Se at 2.87 Å
Se ×6 at 0.0000 0.0000 0.7557; neighbours 3 Tb at 2.87 Å, 3 Na at 3.01 Å
Volume 101.1 Å³ per formula unit, formation energy -1.963 eV/atom
Same arrangement of atoms: CaMnSe2, CeThN2, PuUN2, LiBiS2